Lowest-energy products of mixtures of solids, 0 K (calculated, from a machine-learned potential)

KCl + NiCl2 → KNiCl3   -6 ± 4 kJ/mol
5 As2O5 + 15 EuO → 3 As + 4 Eu2O3 + 7 EuAsO4   -3486 ± 80 kJ/mol

KCl + AgCl: no products of lower energy found

2 As2Te3 + 3 Pu -> 4 As + 3 PuTe2
Formation energies (kcal/mol): As2Te3 −0.9; Pu 0.0; As 0.0; PuTe2 −88.7.
ΔE = 4×(0.0) + 3×(−88.7) − 2×(−0.9) − 3×(0.0) ≈ −264 ± 11 kcal/mol

HfBr4 + TlBr3: no products of lower energy found

KCl + Tm: no products of lower energy found
PCl5 + RbCl: no products of lower energy found
CF4 + 4 Tl ⟶ C + 4 TlF   -340 ± 17 kJ/mol
3 CoBr2 + 2 Ti ⟶ 3 Co + 2 TiBr3   -472 ± 20 kJ/mol
HoCl3 + CdCl2: no products of lower energy found
Ac2O3 + 6 Li ⟶ 2 Ac + 3 Li2O   -37 ± 20 kJ/mol